# Relaxed crystal structure (calculated, ±0.05 eV per atom)

### WB
Space group I4_1/amd (No. 141), 16 atoms in the conventional cell, origin choice 2
Cell: a = 3.121 Å, c = 16.915 Å
B ×8 at 0.5000 0.2500 0.7812; neighbours 2 B at 1.88 Å, 7 W at 2.31–2.48 Å
W ×8 at 0.5000 0.2500 0.9279; neighbours 7 B at 2.31–2.48 Å, 10 W at 2.84–3.12 Å
Volume 20.6 Å³ per formula unit, formation energy -0.68 eV per formula unit
Same arrangement of atoms: FeB, MoB, ZrGa, CrB